## Crystal structures (calculated, ±1.2 kcal/mol per atom)

### Rb2SiAs2
Space group Ibam (No. 72), 20 atoms in the conventional cell
Cell: a = 7.193 Å, b = 13.675 Å, c = 6.363 Å
Rb ×8 at 0.8376 0.6448 0.0000
Si ×4 at 0.5000 0.5000 0.2500
As ×8 at 0.1631 0.9031 0.5000
Volume 156.5 Å³ per formula unit, formation energy -62 kcal/mol

---

### HoW2O6
Space group Pmn2_1 (No. 31), 18 atoms in the conventional cell
Cell: a = 7.645 Å, b = 5.485 Å, c = 5.279 Å
Ho ×2 at 0.0000 0.8145 0.9871
W ×4 at 0.2486 0.2564 0.9982
O ×2 at 0.5000 0.2692 0.9066
O ×4 at 0.2011 0.5543 0.8068
O ×4 at 0.2163 0.0361 0.7080
O ×2 at 0.5000 0.7647 0.5683
Volume 110.7 Å³ per formula unit, formation energy -518 kcal/mol

---

### Tl2Fe3Se4
Space group P2/c (No. 13), 18 atoms in the conventional cell
Cell: a = 7.394 Å, b = 5.558 Å, c = 11.048 Å, β = 111.91 °
Tl ×2 at 0.0000 0.9962 0.7500
Tl ×2 at 0.0000 0.5000 0.5000
Fe ×4 at 0.4997 0.2499 0.4956
Fe ×2 at 0.5000 0.7506 0.2500
Se ×4 at 0.7142 0.4935 0.6775
Se ×4 at 0.2858 0.0054 0.5705
Volume 210.6 Å³ per formula unit, formation energy -71 kcal/mol

## Rb3AsX6, X = F, Cl and Br, space group Fm-3m (No. 225) (±0.03 eV per atom)

{"compound": "Rb3AsF6", "a (Å)": "9.253", "X–As distance (Å)": "2.03", "energy of formation (eV per formula unit)": "-25.89"}
{"compound": "Rb3AsCl6", "a (Å)": "10.922", "X–As distance (Å)": "2.46", "energy of formation (eV per formula unit)": "-16.15"}
{"compound": "Rb3AsBr6", "a (Å)": "11.470", "X–As distance (Å)": "2.61", "energy of formation (eV per formula unit)": "-13.11"}

## Reaction energies between solids at 0 K

As2S3 + 3 K2S -> 2 K3AsS3   -335 ± 30 kJ/mol
Bi2O3 + 2 Ga2O3 -> Ga4Bi2O9   -23 ± 20 kJ/mol
3 SnF2 + SbF3 -> Sn3SbF9   -6 ± 9 kJ/mol
Si3N4 + 7 Sr3N2 -> 3 Sr7SiN6   -655 ± 130 kJ/mol

## MAsS, M = Co, Rh and Ir, space group P2_13 (No. 198) (±0.03 eV/atom)

compound,a (Å),volume per formula unit (Å³),M–S distance (Å),formation energy (eV/atom)
CoAsS,5.547,42.7,2.28,-0.560
RhAsS,5.759,47.7,2.40,-0.743
IrAsS,5.770,48.0,2.40,-0.685

## Bond lengths by coordination number

- As(V)–S: neighbours 4, average length, median 2.16 Å, average length, middle 80% 2.15–2.18 Å, crystals 6, example K3NdAs2S8

## Reaction energies between solids at 0 K

As2S3 + 3 Tl2S → 2 Tl3AsS3   −0.77 ± 0.3 eV
BaF2 + MgF2 → BaMgF4   −0.02 ± 0.04 eV
V2O5 + 2 MgO → Mg2V2O7   −1.05 ± 0.18 eV
2 BaO + ZnO → Ba2ZnO3   −0.34 ± 0.1 eV
5 SrF2 + 3 CoF3 → Sr5Co3F19   −0.06 ± 0.2 eV
11 NiO + 2 CuO → Cu2Ni11O13   0.38 ± 0.4 eV
5 Li2S + 4 FeS → Li10Fe4S9   0.60 ± 0.5 eV
5 Fe2O3 + Na2O → 2 NaFe5O8   −1.28 ± 0.5 eV
3 In2S3 + Tl2S → 2 TlIn3S5   −0.64 ± 0.4 eV
PdO + PbO → PdPbO2   −0.09 ± 0.07 eV

## Crystal structures (±0.03 eV per atom)

### Tl3AsS3
Space group Pbca (No. 61), 56 atoms in the conventional cell
Cell: a = 5.672 Å, b = 12.131 Å, c = 21.403 Å
Tl ×8 at 0.4062 0.2770 0.6841; neighbours 5 S at 2.96–3.28 Å
Tl ×8 at 0.5821 0.3294 0.4751; neighbours 5 S at 3.00–3.47 Å
Tl ×8 at 0.4543 0.4304 0.3074; neighbours 4 S at 2.90–3.58 Å
As ×8 at 0.9545 0.0516 0.0831; neighbours 3 S at 2.24–2.26 Å
S ×8 at 0.1174 0.8911 0.8187; neighbours 1 As at 2.25 Å, 5 Tl at 2.90–3.58 Å
S ×8 at 0.8528 0.0544 0.4167; neighbours 1 As at 2.26 Å, 4 Tl at 2.99–3.03 Å
S ×8 at 0.6220 0.1291 0.5903; neighbours 1 As at 2.24 Å, 5 Tl at 2.96–3.47 Å
Volume 184.1 Å³ per formula unit, formation energy −2.15 eV per formula unit

### TlAs5S8
Space group P2_1/c (No. 14), 56 atoms in the conventional cell
Cell: a = 15.520 Å, b = 7.997 Å, c = 10.703 Å, β = 91.59 °
Tl ×4 at 0.2202 0.3417 0.1680; neighbours 8 S at 2.97–3.53 Å
As ×4 at 0.6119 0.2815 0.1382; neighbours 3 S at 2.26 Å
As ×4 at 0.9249 0.3733 0.1157; neighbours 3 S at 2.26–2.33 Å
As ×4 at 0.2355 0.8671 0.0593; neighbours 3 S at 2.26–2.32 Å
As ×4 at 0.4337 0.0440 0.1171; neighbours 3 S at 2.26–2.28 Å
As ×4 at 0.9432 0.8205 0.0988; neighbours 3 S at 2.19–2.39 Å
S ×4 at 0.8156 0.3227 0.6375; neighbours 2 As at 2.26–2.33 Å, 1 Tl at 3.45 Å
S ×4 at 0.6537 0.1722 0.4391; neighbours 2 As at 2.27–2.32 Å, 1 Tl at 3.50 Å
S ×4 at 0.3661 0.0498 0.3015; neighbours 2 As at 2.26 Å, 1 Tl at 3.53 Å
S ×4 at 0.3165 0.0872 0.9876; neighbours 2 As at 2.28–2.31 Å, 1 Tl at 3.20 Å
S ×4 at 0.4671 0.3187 0.1118; neighbours 2 As at 2.26–2.28 Å
S ×4 at 0.1621 0.3982 0.8977; neighbours 2 As at 2.27–2.39 Å, 2 Tl at 3.04–3.27 Å
S ×4 at 0.0756 0.1137 0.0987; neighbours 1 As at 2.19 Å, 1 Tl at 2.97 Å
S ×4 at 0.9376 0.1447 0.4061; neighbours 2 As at 2.26–2.33 Å, 1 Tl at 3.52 Å
Volume 332.0 Å³ per formula unit, formation energy −2.90 eV per formula unit

### TmAsS
Space group P2_1/m (No. 11), 6 atoms in the conventional cell
Cell: a = 3.787 Å, b = 3.759 Å, c = 8.283 Å, β = 90.71 °
Tm ×2 at 0.7592 0.2500 0.2103; neighbours 5 S at 2.75–2.79 Å, 4 As at 3.02–3.07 Å
As ×2 at 0.2781 0.2500 0.4977; neighbours 4 As at 2.52–2.82 Å, 4 Tm at 3.02–3.07 Å
S ×2 at 0.7456 0.2500 0.8740; neighbours 5 Tm at 2.75–2.79 Å
Volume 59.0 Å³ per formula unit, formation energy −5.30 eV per formula unit

## Lowest-energy products of mixtures of solids, 0 K

As2S3 + 2 Sm = 2 As + Sm2S3
Formation energies (eV): As2S3 −0.91; Sm 0.00; As 0.00; Sm2S3 −11.94.
ΔE = 2×(0.00) + 1×(−11.94) − 1×(−0.91) − 2×(0.00) = −11.03 ± 0.2 eV

2 Tl2Te3 + 4 Pb = 3 PbTe + Tl4PbTe3
Formation energies (eV): Tl2Te3 −0.842; Pb 0.000; PbTe −0.698; Tl4PbTe3 −2.376.
ΔE = 3×(−0.698) + 1×(−2.376) − 2×(−0.842) − 4×(0.000) ≈ −2.79 ± 0.5 eV

NaF + Hg2F2: no products of lower energy found

MgTe + Pu = Mg + PuTe
Formation energies (eV): MgTe −2.15; Pu 0.00; Mg 0.00; PuTe −2.89.
ΔE = 1×(0.00) + 1×(−2.89) − 1×(−2.15) − 1×(0.00) = −0.74 ± 0.12 eV

2 GaCl3 + 3 Ba = 2 Ga + 3 BaCl2
Formation energies (eV): GaCl3 −5.411; Ba 0.000; Ga 0.000; BaCl2 −8.966.
ΔE = 2×(0.000) + 3×(−8.966) − 2×(−5.411) − 3×(0.000) ≈ −16.08 ± 0.2 eV

MgSe + Pm = Mg + PmSe
Formation energies (eV): MgSe −3.04; Pm 0.00; Mg 0.00; PmSe −4.36.
ΔE = 1×(0.00) + 1×(−4.36) − 1×(−3.04) − 1×(0.00) = −1.32 ± 0.12 eV